## Relaxed crystal structure (computed, ±0.7 kcal/mol per atom)

### MgZnBi2TiO6
Space group Pm (No. 6), 11 atoms in the conventional cell
Cell: a = 5.527 Å, b = 6.560 Å, c = 5.545 Å, β = 111.48 °
Mg ×1 at 0.3247 0.0000 0.6731; neighbours 4 O at 1.90–2.01 Å
Ti ×1 at 0.6178 0.0000 0.3668; neighbours 4 O at 1.78–1.86 Å
Zn ×1 at 0.5418 0.5000 0.4524; neighbours 4 O at 1.90–2.03 Å
Bi ×2 at 0.0151 0.2834 0.0352; neighbours 3 O at 2.20–2.74 Å, 1 Bi at 2.84 Å
O ×1 at 0.8832 0.5000 0.7088; neighbours 1 Zn at 1.90 Å, 2 Bi at 2.20 Å
O ×1 at 0.3319 0.5000 0.0785; neighbours 1 Zn at 1.97 Å, 2 Bi at 2.20 Å
O ×1 at 0.9556 0.0000 0.5560; neighbours 1 Ti at 1.78 Å, 1 Mg at 1.90 Å
O ×1 at 0.5578 0.0000 0.0277; neighbours 1 Ti at 1.79 Å, 1 Mg at 1.92 Å
O ×2 at 0.4425 0.2045 0.4697; neighbours 1 Ti at 1.86 Å, 1 Mg at 2.01 Å, 1 Zn at 2.03 Å, 1 Bi at 2.74 Å
Volume 187.1 Å³ per formula unit, formation energy -464 kcal/mol